Relaxed crystal structures (computed, from a machine-learned potential, ±3 kJ/mol per atom)

### RbBiMo2O8
Space group P2_1/c (No. 14), 48 atoms in the conventional cell
Cell: a = 11.661 Å, b = 11.978 Å, c = 5.191 Å, β = 92.65 °
Rb ×4 at 0.3792 0.6241 0.5169
Bi ×4 at 0.1214 0.1215 0.0040
Mo ×4 at 0.6544 0.8491 0.5040
Mo ×4 at 0.1165 0.8873 0.5214
O ×4 at 0.9915 0.1985 0.3524
O ×4 at 0.9508 0.4630 0.2472
O ×4 at 0.2658 0.0623 0.2682
O ×4 at 0.2293 0.2887 0.1994
O ×4 at 0.5769 0.9444 0.3240
O ×4 at 0.7740 0.3062 0.0862
O ×4 at 0.1801 0.9746 0.7696
O ×4 at 0.4413 0.2224 0.3004
Volume 181.1 Å³ per formula unit, formation energy -2250 kJ/mol

### KMnF3
Space group I4/mcm (No. 140), 20 atoms in the conventional cell
Cell: a = 5.850 Å, c = 8.388 Å
K ×4 at 0.0000 0.5000 0.2500
Mn ×4 at 0.0000 0.0000 0.0000
F ×4 at 0.0000 0.0000 0.2500
F ×8 at 0.2874 0.7874 0.0000
Volume 71.8 Å³ per formula unit, formation energy -1475 kJ/mol
Same arrangement of atoms: LaAlO3, SrMoO3, CaTiO3, SrRhO3

### MgMn6O6F6
Space group P1 (No. 1), 19 atoms in the conventional cell
Cell: a = 4.705 Å, b = 4.920 Å, c = 9.317 Å, α = 86.31 °, β = 89.36 °, γ = 89.29 °
Mg ×1 at 0.4874 0.9619 0.1695
Mn ×1 at 0.9665 0.9835 0.9831
Mn ×1 at 0.9974 0.0577 0.6678
Mn ×1 at 0.9916 0.0530 0.3486
Mn ×1 at 0.5486 0.4575 0.1584
Mn ×1 at 0.4685 0.5595 0.8209
Mn ×1 at 0.4856 0.4551 0.4975
O ×1 at 0.8222 0.2493 0.5111
O ×1 at 0.8291 0.1763 0.1455
O ×1 at 0.3143 0.3027 0.6598
O ×1 at 0.3777 0.2431 0.3057
O ×1 at 0.6616 0.7228 0.0165
O ×1 at 0.1377 0.8377 0.8284
F ×1 at 0.8011 0.2657 0.8366
F ×1 at 0.3171 0.2148 0.0093
F ×1 at 0.6994 0.7766 0.6570
F ×1 at 0.6686 0.7111 0.3244
F ×1 at 0.2058 0.7581 0.4834
F ×1 at 0.1922 0.7133 0.1667
Volume 215.2 Å³ per formula unit, formation energy -4376 kJ/mol

### Li8Co9FeO20
Space group P-1 (No. 2), 38 atoms in the conventional cell
Cell: a = 4.841 Å, b = 7.390 Å, c = 9.521 Å, α = 96.56 °, β = 94.63 °, γ = 109.08 °
Li ×2 at 0.5926 0.9388 0.2447
Li ×2 at 0.1953 0.1381 0.2455
Li ×2 at 0.8075 0.3700 0.2477
Li ×2 at 0.6023 0.4408 0.7520
Fe ×1 at 0.0000 0.0000 0.5000
Co ×2 at 0.2001 0.8990 0.0015
Co ×2 at 0.6043 0.2008 0.5008
Co ×2 at 0.3969 0.2996 0.9994
Co ×2 at 0.2008 0.3995 0.5018
Co ×1 at 0.0000 0.5000 0.0000
O ×2 at 0.8946 0.9261 0.1057
O ×2 at 0.3083 0.9828 0.3935
O ×2 at 0.5051 0.8781 0.8908
O ×2 at 0.3028 0.2182 0.6074
O ×2 at 0.9095 0.1743 0.3904
O ×2 at 0.5071 0.3779 0.3917
O ×2 at 0.6984 0.2802 0.8938
O ×2 at 0.8943 0.4265 0.6057
O ×2 at 0.0916 0.3222 0.1094
O ×2 at 0.6893 0.5186 0.1052
Volume 317.2 Å³ per formula unit, formation energy -6094 kJ/mol